Crystal structures (computed, ±0.05 eV per atom)

### Li2Sn5P4O16
Space group P1 (No. 1), 27 atoms in the conventional cell
Cell: a = 4.997 Å, b = 9.193 Å, c = 9.326 Å, α = 114.73 °, β = 103.15 °, γ = 93.07 °
Li ×1 at 0.3706 0.8169 0.7187; neighbours 4 O at 1.89–2.06 Å
Li ×1 at 0.6587 0.1847 0.2766; neighbours 4 O at 1.88–2.08 Å
Sn ×1 at 0.1806 0.4518 0.2396; neighbours 4 O at 2.06–2.35 Å
Sn ×1 at 0.0936 0.9930 0.9853; neighbours 4 O at 2.20–2.77 Å
Sn ×1 at 0.1777 0.8201 0.3270; neighbours 4 O at 2.13–2.84 Å
Sn ×1 at 0.8198 0.1597 0.6610; neighbours 4 O at 2.10–2.67 Å
Sn ×1 at 0.8011 0.5484 0.7659; neighbours 4 O at 2.14–2.45 Å
P ×1 at 0.7482 0.7225 0.5182; neighbours 4 O at 1.51–1.57 Å
P ×1 at 0.5293 0.2303 0.9735; neighbours 4 O at 1.51–1.56 Å
P ×1 at 0.4595 0.7736 0.0332; neighbours 4 O at 1.51–1.57 Å
P ×1 at 0.2585 0.2771 0.4823; neighbours 4 O at 1.52–1.56 Å
O ×1 at 0.7670 0.2623 0.1250; neighbours 1 P at 1.53 Å, 1 Li at 1.99 Å, 1 Sn at 2.35 Å
O ×1 at 0.2757 0.3024 0.0278; neighbours 1 P at 1.55 Å, 2 Sn at 2.06–2.77 Å
O ×1 at 0.7114 0.7323 0.6839; neighbours 1 P at 1.56 Å, 1 Li at 1.95 Å, 1 Sn at 2.16 Å
O ×1 at 0.0546 0.7808 0.5438; neighbours 1 P at 1.53 Å, 1 Li at 1.89 Å, 1 Sn at 2.40 Å
O ×1 at 0.6429 0.5527 0.3815; neighbours 1 P at 1.51 Å, 1 Sn at 2.30 Å
O ×1 at 0.4149 0.0442 0.8781; neighbours 1 P at 1.56 Å, 1 Li at 1.96 Å, 1 Sn at 2.20 Å
O ×1 at 0.3689 0.6777 0.1171; neighbours 1 P at 1.51 Å, 1 Sn at 2.30 Å
O ×1 at 0.5757 0.8490 0.4873; neighbours 1 P at 1.57 Å, 2 Sn at 2.13–2.67 Å
O ×1 at 0.4300 0.1517 0.5115; neighbours 1 P at 1.55 Å, 2 Sn at 2.10–2.84 Å
O ×1 at 0.6173 0.2925 0.8615; neighbours 1 P at 1.51 Å, 1 Sn at 2.26 Å
O ×1 at 0.4832 0.9575 0.1448; neighbours 1 P at 1.55 Å, 1 Li at 1.95 Å, 1 Sn at 2.29 Å
O ×1 at 0.3606 0.4486 0.6198; neighbours 1 P at 1.52 Å, 1 Sn at 2.22 Å
O ×1 at 0.9521 0.2219 0.4606; neighbours 1 P at 1.53 Å, 1 Li at 1.88 Å, 1 Sn at 2.38 Å
O ×1 at 0.2931 0.2711 0.3176; neighbours 1 P at 1.56 Å, 1 Li at 2.08 Å, 1 Sn at 2.13 Å
O ×1 at 0.7265 0.7281 0.9826; neighbours 1 P at 1.54 Å, 1 Sn at 2.14 Å
O ×1 at 0.2285 0.7491 0.8757; neighbours 1 P at 1.57 Å, 1 Li at 2.06 Å, 2 Sn at 2.25–2.45 Å
Volume 373.5 Å³ per formula unit, formation energy -58.25 eV per formula unit

---

### NaMg6La
Space group Amm2 (No. 38), 16 atoms in the conventional cell
Cell: a = 5.121 Å, b = 7.896 Å, c = 10.641 Å
Na ×2 at 0.5000 0.5000 0.8140; neighbours 10 Mg at 3.21–3.43 Å, 3 La at 4.02–4.55 Å
La ×2 at 0.5000 0.5000 0.3863; neighbours 12 Mg at 3.30–3.54 Å, 3 Na at 4.02–4.55 Å, 2 La at 5.12 Å
Mg ×4 at 0.5000 0.3026 0.1007; neighbours 7 Mg at 3.10–3.51 Å, 2 Na at 3.30–3.43 Å, 2 La at 3.30–3.42 Å
Mg ×4 at 0.0000 0.2876 0.9054; neighbours 7 Mg at 3.19–3.51 Å, 2 Na at 3.21 Å, 2 La at 3.43 Å
Mg ×2 at 0.0000 0.5000 0.1765; neighbours 8 Mg at 3.10–3.34 Å, 2 La at 3.40 Å
Mg ×2 at 0.0000 0.5000 0.6155; neighbours 8 Mg at 3.19–3.51 Å, 2 Na at 3.32 Å, 2 La at 3.54 Å
Volume 215.1 Å³ per formula unit, formation energy 0.30 eV per formula unit

---

### BaMo4O15
Space group Pbcn (No. 60), 160 atoms in the conventional cell
Cell: a = 20.027 Å, b = 7.855 Å, c = 14.828 Å
Ba ×8 at 0.0751 0.2312 0.9842; neighbours 9 O at 2.64–3.13 Å
Mo ×8 at 0.1162 0.2361 0.4897; neighbours 6 O at 1.72–2.42 Å
Mo ×8 at 0.2426 0.2166 0.3262; neighbours 6 O at 1.70–2.41 Å
Mo ×8 at 0.2281 0.8428 0.6122; neighbours 5 O at 1.71–2.06 Å
Mo ×8 at 0.1140 0.0836 0.6982; neighbours 6 O at 1.70–2.45 Å
O ×8 at 0.0957 0.2612 0.6155; neighbours 2 Mo at 1.89–1.92 Å
O ×8 at 0.0852 0.4262 0.4510; neighbours 1 Mo at 1.72 Å, 1 Ba at 2.74 Å
O ×8 at 0.0499 0.0984 0.4710; neighbours 1 Mo at 1.74 Å, 2 Ba at 2.64–2.79 Å
O ×8 at 0.2077 0.3417 0.5317; neighbours 2 Mo at 1.75–2.11 Å
O ×8 at 0.1698 0.0040 0.5687; neighbours 3 Mo at 1.84–2.42 Å, 1 Ba at 2.93 Å
O ×8 at 0.1709 0.1394 0.4001; neighbours 2 Mo at 1.88–1.91 Å
O ×8 at 0.2897 0.2249 0.2093; neighbours 3 Mo at 1.97–2.45 Å
O ×8 at 0.3081 0.2222 0.3996; neighbours 1 Mo at 1.70 Å, 1 Ba at 2.68 Å
O ×8 at 0.1852 0.9258 0.7304; neighbours 3 Mo at 1.95–2.14 Å
O ×8 at 0.2190 0.4258 0.3205; neighbours 2 Mo at 1.71–2.41 Å
O ×8 at 0.1838 0.6599 0.5954; neighbours 1 Mo at 1.71 Å, 1 Ba at 2.86 Å
O ×8 at 0.0858 0.1602 0.7995; neighbours 1 Mo at 1.71 Å, 1 Ba at 2.80 Å
O ×8 at 0.0549 0.9404 0.6650; neighbours 1 Mo at 1.70 Å, 1 Ba at 3.03 Å
O ×8 at 0.9568 0.5769 0.8358; neighbours 1 O at 1.21 Å, 1 Ba at 3.13 Å
O ×8 at 0.0788 0.5709 0.7297; neighbours 1 O at 1.21 Å
Volume 291.6 Å³ per formula unit, formation energy -38.91 eV per formula unit

---

### MgZnV2O6
Space group C2/m (No. 12), 20 atoms in the conventional cell
Cell: a = 10.538 Å, b = 3.561 Å, c = 6.133 Å, β = 101.87 °
Mg ×2 at 0.5000 0.0000 0.5000; neighbours 6 O at 1.98–2.22 Å
V ×4 at 0.7239 0.5000 0.6894; neighbours 5 O at 1.64–1.97 Å
Zn ×2 at 0.0000 0.0000 0.0000; neighbours 2 O at 1.88 Å
O ×4 at 0.5448 0.5000 0.7180; neighbours 1 Zn at 1.88 Å, 1 V at 1.93 Å, 2 Mg at 2.22 Å
O ×4 at 0.8463 0.5000 0.9046; neighbours 1 V at 1.64 Å
O ×4 at 0.8083 0.5000 0.4318; neighbours 3 V at 1.93–1.97 Å, 1 Mg at 1.98 Å
Volume 112.6 Å³ per formula unit, formation energy -24.26 eV per formula unit

---

### Mg6MnCrO8
Space group P4/mmm (No. 123), 16 atoms in the conventional cell
Cell: a = 4.269 Å, c = 8.417 Å
Mg ×1 at 0.0000 0.0000 0.0000; neighbours 6 O at 2.10–2.13 Å
Mg ×1 at 0.0000 0.0000 0.5000; neighbours 6 O at 2.10–2.13 Å
Mg ×4 at 0.5000 0.0000 0.2521; neighbours 6 O at 2.09–2.13 Å
Mn ×1 at 0.5000 0.5000 0.0000; neighbours 6 O at 2.13–2.15 Å
Cr ×1 at 0.5000 0.5000 0.5000; neighbours 6 O at 2.05–2.13 Å
O ×2 at 0.5000 0.5000 0.2560; neighbours 1 Cr at 2.05 Å, 4 Mg at 2.13 Å, 1 Mn at 2.15 Å
O ×2 at 0.0000 0.0000 0.2499; neighbours 6 Mg at 2.10–2.13 Å
O ×2 at 0.5000 0.0000 0.0000; neighbours 4 Mg at 2.12 Å, 2 Mn at 2.13 Å
O ×2 at 0.5000 0.0000 0.5000; neighbours 4 Mg at 2.09–2.13 Å, 2 Cr at 2.13 Å
Volume 153.4 Å³ per formula unit, formation energy -44.42 eV per formula unit
Same arrangement of atoms: Mg6CuMnO8, KMg6CeO8, Mg6CrTiO8, NaMg6GaO8

---

### MgSi
Space group P1 (No. 1), 24 atoms in the conventional cell
Cell: a = 4.414 Å, b = 6.978 Å, c = 15.053 Å, α = 83.04 °, β = 84.06 °, γ = 89.80 °
Mg ×1 at 0.6210 0.9375 0.0044; neighbours 6 Si at 2.75–2.94 Å, 5 Mg at 3.17–3.45 Å
Mg ×1 at 0.8741 0.6038 0.3444; neighbours 5 Si at 2.77–3.04 Å, 4 Mg at 3.28–3.52 Å
Mg ×1 at 0.3204 0.0204 0.6783; neighbours 6 Si at 2.70–2.98 Å, 5 Mg at 3.26–3.52 Å
Mg ×1 at 0.6215 0.4303 0.0038; neighbours 6 Si at 2.74–2.95 Å, 5 Mg at 3.18–3.46 Å
Mg ×1 at 0.8220 0.0976 0.3676; neighbours 5 Si at 2.62–2.72 Å, 7 Mg at 3.32–3.51 Å
Mg ×1 at 0.3363 0.5156 0.6803; neighbours 6 Si at 2.71–2.86 Å, 7 Mg at 3.28–3.52 Å
Mg ×1 at 0.1155 0.1458 0.1540; neighbours 5 Si at 2.78–3.02 Å, 5 Mg at 3.32–3.51 Å
Mg ×1 at 0.3037 0.3190 0.4946; neighbours 6 Si at 2.73–2.95 Å, 5 Mg at 3.26–3.49 Å
Mg ×1 at 0.7662 0.7286 0.8216; neighbours 6 Si at 2.70–2.99 Å, 4 Mg at 3.25–3.46 Å
Mg ×1 at 0.1657 0.6519 0.1331; neighbours 5 Si at 2.65–2.70 Å, 5 Mg at 3.17–3.51 Å
Mg ×1 at 0.2991 0.8137 0.4938; neighbours 6 Si at 2.74–2.91 Å, 6 Mg at 3.29–3.52 Å
Mg ×1 at 0.7848 0.2347 0.8184; neighbours 6 Si at 2.71–2.86 Å, 6 Mg at 3.27–3.48 Å
Si ×1 at 0.1230 0.1913 0.9680; neighbours 2 Si at 2.36 Å, 6 Mg at 2.78–2.90 Å
Si ×1 at 0.3454 0.9233 0.3121; neighbours 2 Si at 2.37–2.65 Å, 5 Mg at 2.69–3.02 Å
Si ×1 at 0.8526 0.2886 0.6365; neighbours 2 Si at 2.34–2.37 Å, 6 Mg at 2.71–2.98 Å
Si ×1 at 0.1278 0.6986 0.9569; neighbours 2 Si at 2.34 Å, 6 Mg at 2.65–2.95 Å
Si ×1 at 0.3451 0.3023 0.3133; neighbours 2 Si at 2.36–2.65 Å, 5 Mg at 2.68–3.02 Å
Si ×1 at 0.8539 0.7686 0.6399; neighbours 2 Si at 2.34–2.38 Å, 6 Mg at 2.70–2.98 Å
Si ×1 at 0.6464 0.4453 0.1840; neighbours 1 Si at 2.36 Å, 5 Mg at 2.69–3.04 Å
Si ×1 at 0.7777 0.5597 0.5304; neighbours 2 Si at 2.37 Å, 6 Mg at 2.77–2.90 Å
Si ×1 at 0.2727 0.9797 0.8602; neighbours 2 Si at 2.35–2.37 Å, 6 Mg at 2.70–2.99 Å
Si ×1 at 0.6457 0.8303 0.1852; neighbours 1 Si at 2.37 Å, 5 Mg at 2.69–2.99 Å
Si ×1 at 0.7805 0.0508 0.5439; neighbours 2 Si at 2.34 Å, 6 Mg at 2.62–2.95 Å
Si ×1 at 0.2688 0.4624 0.8629; neighbours 2 Si at 2.34–2.36 Å, 6 Mg at 2.71–2.96 Å
Volume 38.1 Å³ per formula unit, formation energy 0.04 eV per formula unit

---

### SrMg14Hf
Space group P-6m2 (No. 187), 16 atoms in the conventional cell
Cell: a = 6.571 Å, c = 10.330 Å
Sr ×1 at 0.0000 0.0000 0.0000; neighbours 12 Mg at 3.29–3.33 Å
Hf ×1 at 0.0000 0.0000 0.5000; neighbours 12 Mg at 3.10–3.29 Å
Mg ×3 at 0.0141 0.5070 0.0000; neighbours 10 Mg at 3.15–3.42 Å, 2 Sr at 3.29 Å
Mg ×3 at 0.9978 0.4989 0.5000; neighbours 10 Mg at 3.09–3.31 Å, 2 Hf at 3.29 Å
Mg ×6 at 0.1678 0.8322 0.2640; neighbours 10 Mg at 3.09–3.31 Å, 1 Hf at 3.10 Å, 1 Sr at 3.33 Å
Mg ×2 at 0.6667 0.3333 0.2428; neighbours 12 Mg at 3.19–3.29 Å
Volume 386.2 Å³ per formula unit, formation energy 1.38 eV per formula unit
Same arrangement of atoms: NaMg14La, NaMg14Mn, KMg14Hf, Mg14HfAl

---

### KAgO
Space group I4/mmm (No. 139), 24 atoms in the conventional cell
Cell: a = 9.831 Å, c = 5.399 Å
K ×8 at 0.0000 0.3227 0.5000; neighbours 4 O at 2.67–2.71 Å
Ag ×8 at 0.8514 0.8514 0.0000; neighbours 2 O at 2.05 Å
O ×8 at 0.2053 0.5000 0.5000; neighbours 2 Ag at 2.05 Å, 4 K at 2.67–2.71 Å
Volume 65.2 Å³ per formula unit, formation energy -2.68 eV per formula unit
Same arrangement of atoms: RbAuO